Relaxed crystal structures (computed, ±5 kJ/mol per atom)

### RbLi2H6N3
Space group P1 (No. 1), 24 atoms in the conventional cell
Cell: a = 5.276 Å, b = 6.663 Å, c = 6.853 Å, α = 77.11 °, β = 88.74 °, γ = 89.28 °
Rb ×1 at 0.7548 0.1859 0.2536; neighbours 8 N at 2.97–3.82 Å
Rb ×1 at 0.2620 0.8011 0.8368; neighbours 10 N at 2.97–3.72 Å
Li ×1 at 0.4984 0.6280 0.3265; neighbours 4 N at 1.98–2.15 Å
Li ×1 at 0.9959 0.6530 0.3410; neighbours 4 N at 2.04–2.15 Å
Li ×1 at 0.4888 0.3594 0.6414; neighbours 4 N at 2.05–2.12 Å
Li ×1 at 0.9919 0.3739 0.6458; neighbours 4 N at 2.00–2.11 Å
H ×1 at 0.7494 0.6117 0.7312; neighbours 1 N at 1.02 Å
H ×1 at 0.2404 0.2321 0.4492; neighbours 1 N at 1.02 Å
H ×1 at 0.2285 0.4016 0.2484; neighbours 1 N at 1.02 Å
H ×1 at 0.6673 0.7650 0.5316; neighbours 1 N at 1.02 Å
H ×1 at 0.7519 0.7865 0.0181; neighbours 1 N at 1.02 Å
H ×1 at 0.2760 0.0006 0.1733; neighbours 1 N at 1.02 Å
H ×1 at 0.1655 0.2103 0.9491; neighbours 1 N at 1.02 Å
H ×1 at 0.7045 0.0843 0.8451; neighbours 1 N at 1.02 Å
H ×1 at 0.8568 0.5595 0.0239; neighbours 1 N at 1.02 Å
H ×1 at 0.2603 0.9437 0.4104; neighbours 1 N at 1.02 Å
H ×1 at 0.3544 0.3903 0.9694; neighbours 1 N at 1.02 Å
H ×1 at 0.7922 0.9885 0.6616; neighbours 1 N at 1.02 Å
N ×1 at 0.7321 0.6181 0.5818; neighbours 2 H at 1.02 Å, 4 Li at 2.09–2.15 Å, 2 Rb at 3.37–3.69 Å
N ×1 at 0.2415 0.3882 0.3992; neighbours 2 H at 1.02 Å, 4 Li at 2.08–2.15 Å, 2 Rb at 3.19–3.25 Å
N ×1 at 0.7532 0.6417 0.1069; neighbours 2 H at 1.02 Å, 2 Li at 1.98–2.09 Å, 3 Rb at 2.98–3.28 Å
N ×1 at 0.2661 0.8763 0.2906; neighbours 2 H at 1.02 Å, 2 Li at 2.02–2.04 Å, 4 Rb at 3.26–3.66 Å
N ×1 at 0.2294 0.3502 0.8736; neighbours 2 H at 1.02 Å, 2 Li at 2.00–2.07 Å, 4 Rb at 2.97–3.82 Å
N ×1 at 0.7521 0.1264 0.6965; neighbours 2 H at 1.02 Å, 2 Li at 2.05 Å, 3 Rb at 2.97–3.45 Å
Volume 117.4 Å³ per formula unit, formation energy -563 kJ/mol

### RbLi2H6N3
Space group Cmcm (No. 63), 48 atoms in the conventional cell
Cell: a = 8.517 Å, b = 10.870 Å, c = 5.233 Å
Rb ×4 at 0.5000 0.2812 0.7500; neighbours 8 N at 3.04–3.49 Å
Li ×8 at 0.6455 0.0000 0.0000; neighbours 4 N at 2.03–2.10 Å
H ×8 at 0.4075 0.8417 0.7500; neighbours 1 N at 1.02 Å
H ×8 at 0.8843 0.0649 0.7500; neighbours 1 N at 1.02 Å
H ×8 at 0.7969 0.1936 0.7500; neighbours 1 N at 1.02 Å
N ×4 at 0.5000 0.9011 0.7500; neighbours 2 H at 1.02 Å, 4 Li at 2.10 Å, 2 Rb at 3.28 Å
N ×8 at 0.7742 0.1018 0.7500; neighbours 2 H at 1.02 Å, 2 Li at 2.03 Å, 3 Rb at 3.04–3.49 Å
Volume 121.1 Å³ per formula unit, formation energy -560 kJ/mol

### LiSnH6N3
Space group P2_1/c (No. 14), 44 atoms in the conventional cell
Cell: a = 7.896 Å, b = 7.150 Å, c = 11.439 Å, β = 132.79 °
Li ×4 at 0.6808 0.4829 0.5271; neighbours 4 N at 2.02–2.17 Å
Sn ×4 at 0.7443 0.3531 0.2214; neighbours 3 N at 2.14–2.18 Å
H ×4 at 0.5465 0.4497 0.7255; neighbours 1 N at 1.02 Å
H ×4 at 0.7835 0.5151 0.7778; neighbours 1 N at 1.02 Å
H ×4 at 0.1287 0.3098 0.5246; neighbours 1 N at 1.02 Å
H ×4 at 0.1532 0.1801 0.4209; neighbours 1 N at 1.02 Å
H ×4 at 0.7291 0.3672 0.9783; neighbours 1 N at 1.01 Å
H ×4 at 0.9787 0.2818 0.1337; neighbours 1 N at 1.02 Å
N ×4 at 0.6396 0.4375 0.6939; neighbours 2 H at 1.02 Å, 2 Li at 2.10–2.17 Å, 1 Sn at 2.18 Å
N ×4 at 0.1029 0.3097 0.4244; neighbours 2 H at 1.02 Å, 1 Li at 2.03 Å, 1 Sn at 2.14 Å
N ×4 at 0.8075 0.2793 0.0723; neighbours 2 H at 1.01 Å, 1 Li at 2.02 Å, 1 Sn at 2.14 Å
Volume 118.5 Å³ per formula unit, formation energy -347 kJ/mol


Relaxed crystal structure (±0.05 eV/atom)

LiSr2H2N
Space group Pnma (No. 62), 24 atoms in the conventional cell
Cell: a = 7.183 Å, b = 3.794 Å, c = 14.470 Å
Sr ×4 at 0.3617 0.7500 0.6045; neighbours 2 N at 2.53 Å, 4 H at 2.54–2.70 Å
Sr ×4 at 0.3827 0.7500 0.9153; neighbours 3 N at 2.60–2.62 Å, 3 H at 2.66–2.71 Å
Li ×4 at 0.3768 0.7500 0.2288; neighbours 1 N at 1.92 Å
H ×4 at 0.3848 0.7500 0.4296; neighbours 5 Sr at 2.54–2.71 Å
H ×4 at 0.1464 0.7500 0.7738; neighbours 2 Sr at 2.66–2.70 Å
N ×4 at 0.3710 0.7500 0.0960; neighbours 1 Li at 1.92 Å, 5 Sr at 2.53–2.62 Å
Volume 98.6 Å³ per formula unit, formation energy -0.587 eV/atom